Crystal structure (calculated, ±1.2 kcal/mol per atom)

### CdH6B10O19
Space group P2_1/c (No. 14), 144 atoms in the conventional cell
Cell: a = 7.646 Å, b = 18.421 Å, c = 12.292 Å, β = 127.13 °
Cd ×4 at 0.9534 0.2271 0.9732; neighbours 7 O at 2.20–2.51 Å
B ×4 at 0.5491 0.2163 0.9696; neighbours 4 O at 1.43–1.50 Å
B ×4 at 0.8302 0.2649 0.1965; neighbours 3 O at 1.35–1.37 Å
B ×4 at 0.4650 0.3192 0.0795; neighbours 4 O at 1.44–1.51 Å
B ×4 at 0.2330 0.4152 0.9162; neighbours 3 O at 1.35–1.38 Å
B ×4 at 0.1936 0.2926 0.8238; neighbours 4 O at 1.43–1.50 Å
B ×4 at 0.3683 0.2323 0.7278; neighbours 3 O at 1.35–1.37 Å
B ×4 at 0.9945 0.5190 0.7765; neighbours 3 O at 1.36–1.38 Å
B ×4 at 0.5094 0.1195 0.0957; neighbours 3 O at 1.34–1.39 Å
B ×4 at 0.4868 0.0190 0.2112; neighbours 3 O at 1.34–1.38 Å
B ×4 at 0.7228 0.1170 0.3390; neighbours 3 O at 1.36 Å
H ×4 at 0.8173 0.6096 0.7065; neighbours 1 O at 0.97 Å
H ×4 at 0.7846 0.5152 0.5732; neighbours 1 O at 0.97 Å
H ×4 at 0.4571 0.9376 0.2988; neighbours 1 O at 0.99 Å
H ×4 at 0.9328 0.1235 0.5433; neighbours 1 O at 0.98 Å
H ×4 at 0.9869 0.0956 0.0858; neighbours 1 O at 0.97 Å
H ×4 at 0.8507 0.0835 0.9297; neighbours 1 O at 0.98 Å
O ×4 at 0.7736 0.2271 0.0840; neighbours 2 B at 1.36–1.43 Å, 1 Cd at 2.45 Å
O ×4 at 0.4169 0.2809 0.9550; neighbours 3 B at 1.50–1.51 Å
O ×4 at 0.5486 0.2110 0.8518; neighbours 2 B at 1.36–1.45 Å, 1 Cd at 2.51 Å
O ×4 at 0.0327 0.2553 0.3194; neighbours 2 B at 1.37–1.49 Å, 1 Cd at 2.33 Å
O ×4 at 0.6933 0.3130 0.1930; neighbours 2 B at 1.35–1.44 Å
O ×4 at 0.3258 0.2826 0.1065; neighbours 2 B at 1.35–1.46 Å, 1 Cd at 2.49 Å
O ×4 at 0.4034 0.3950 0.0459; neighbours 2 B at 1.37–1.45 Å
O ×4 at 0.1348 0.3674 0.8112; neighbours 2 B at 1.35–1.43 Å
O ×4 at 0.2045 0.2716 0.7142; neighbours 2 B at 1.37–1.45 Å, 1 Cd at 2.37 Å
O ×4 at 0.1586 0.4857 0.8943; neighbours 2 B at 1.36–1.38 Å
O ×4 at 0.9331 0.5866 0.7917; neighbours 1 H at 0.97 Å, 1 B at 1.38 Å
O ×4 at 0.8943 0.4866 0.6526; neighbours 1 H at 0.97 Å, 1 B at 1.36 Å
O ×4 at 0.4530 0.1495 0.9796; neighbours 2 B at 1.34–1.48 Å
O ×4 at 0.6441 0.1541 0.2211; neighbours 2 B at 1.37–1.39 Å
O ×4 at 0.4264 0.0517 0.0920; neighbours 2 B at 1.38 Å
O ×4 at 0.3876 0.9576 0.2066; neighbours 1 H at 0.99 Å, 1 B at 1.34 Å
O ×4 at 0.6495 0.0492 0.3351; neighbours 2 B at 1.36–1.37 Å
O ×4 at 0.8743 0.1511 0.4592; neighbours 1 H at 0.98 Å, 1 B at 1.36 Å, 1 Cd at 2.30 Å
O ×4 at 0.9799 0.1088 0.0066; neighbours 2 H at 0.97 Å, 1 Cd at 2.20 Å
Volume 345.1 Å³ per formula unit, formation energy -1870 kcal/mol